Crystal structures (computed, from a machine-learned potential, ±5 kJ/mol per atom)

### Cr3P2O8
Space group P2_12_12_1 (No. 19), 104 atoms in the conventional cell
Cell: a = 8.455 Å, b = 10.260 Å, c = 14.170 Å
Cr ×4 at 0.4680 0.0009 0.9588
Cr ×4 at 0.7063 0.9216 0.5948
Cr ×4 at 0.6540 0.2332 0.2612
Cr ×4 at 0.1038 0.9186 0.1090
Cr ×4 at 0.1956 0.6617 0.6433
Cr ×4 at 0.3437 0.1590 0.3685
P ×4 at 0.6444 0.3234 0.0338
P ×4 at 0.0333 0.9999 0.6884
P ×4 at 0.2974 0.6568 0.0302
P ×4 at 0.4631 0.8283 0.7612
O ×4 at 0.0517 0.4770 0.9066
O ×4 at 0.0772 0.3076 0.6047
O ×4 at 0.9731 0.1336 0.9547
O ×4 at 0.3079 0.4504 0.5690
O ×4 at 0.4348 0.4111 0.2500
O ×4 at 0.7133 0.2605 0.1258
O ×4 at 0.2438 0.0556 0.9894
O ×4 at 0.6185 0.4104 0.6591
O ×4 at 0.3792 0.6031 0.9406
O ×4 at 0.4977 0.4192 0.8233
O ×4 at 0.8070 0.5633 0.8247
O ×4 at 0.8851 0.2335 0.2980
O ×4 at 0.5568 0.6354 0.2643
O ×4 at 0.8469 0.7789 0.2610
O ×4 at 0.7061 0.7184 0.9962
O ×4 at 0.6563 0.2168 0.9595
Volume 153.6 Å³ per formula unit, formation energy -2902 kJ/mol

### NdFeC6N6O5
Space group P2_1/m (No. 11), 38 atoms in the conventional cell
Cell: a = 7.454 Å, b = 13.168 Å, c = 7.743 Å, β = 116.90 °
Nd ×2 at 0.8349 0.2500 0.6462
Fe ×2 at 0.5000 0.5000 0.0000
C ×4 at 0.2597 0.4186 0.8968
C ×4 at 0.6097 0.4181 0.8646
C ×4 at 0.6274 0.4173 0.2278
N ×4 at 0.1150 0.3689 0.8301
N ×4 at 0.6746 0.3675 0.7832
N ×4 at 0.7081 0.3683 0.3673
O ×2 at 0.0049 0.2500 0.1414
O ×2 at 0.4450 0.2500 0.4104
O ×2 at 0.1527 0.2500 0.5695
O ×4 at 0.0369 0.3323 0.2357
Volume 338.9 Å³ per formula unit, formation energy 581 kJ/mol

### FeSb3
Space group Im-3 (No. 204), 32 atoms in the conventional cell
Cell: a = 9.093 Å
Fe ×8 at 0.7500 0.7500 0.2500
Sb ×24 at 0.6577 0.8341 0.5000
Volume 94.0 Å³ per formula unit, formation energy -11 kJ/mol
Same arrangement of atoms: IrSb3, RhAs3, CoAs3, CoP3

### CsLi3F4
Space group C2/m (No. 12), 32 atoms in the conventional cell
Cell: a = 10.089 Å, b = 5.533 Å, c = 7.761 Å, β = 111.98 °
Cs ×4 at 0.6659 0.0000 0.7667
Li ×4 at 0.5009 0.5000 0.1903
Li ×4 at 0.8911 0.5000 0.8292
Li ×4 at 0.7058 0.5000 0.5365
F ×4 at 0.0000 0.7495 0.0000
F ×8 at 0.6210 0.7500 0.3653
F ×4 at 0.6893 0.5000 0.7780
Volume 100.4 Å³ per formula unit, formation energy -2359 kJ/mol